Crystal structure (computed, from a machine-learned potential, ±0.7 kcal/mol per atom)

### Rb2AgNbSe4
Space group Fddd (No. 70), 64 atoms in the conventional cell, origin choice 2
Cell: a = 6.046 Å, b = 13.783 Å, c = 23.960 Å
Rb ×16 at 0.3750 0.3750 0.6937
Nb ×8 at 0.1250 0.6250 0.6250
Ag ×8 at 0.6250 0.6250 0.6250
Se ×32 at 0.3451 0.5208 0.5661
Volume 249.6 Å³ per formula unit, formation energy −191 kcal/mol